Crystal structures (computed, ±6 kJ/mol per atom)

### Ac2CuGa
Space group Fm-3m (No. 225), 16 atoms in the conventional cell
Cell: a = 7.676 Å
Ac ×8; neighbours 4 Cu at 3.32 Å, 4 Ga at 3.32 Å, 6 Ac at 3.84 Å
Ga ×4; neighbours 8 Ac at 3.32 Å
Cu ×4; neighbours 8 Ac at 3.32 Å
Volume 113.1 Å³ per formula unit, formation energy -112 kJ/mol

### Bi5IO7
Space group P-1 (No. 2), 26 atoms in the conventional cell
Cell: a = 4.260 Å, b = 9.301 Å, c = 13.157 Å, α = 72.35 °, β = 89.83 °, γ = 76.88 °
Bi ×2; neighbours 8 O at 2.21–2.89 Å
Bi ×2; neighbours 4 O at 2.09–2.30 Å, 4 I at 3.78–3.81 Å
Bi ×2; neighbours 4 O at 2.10–2.26 Å, 2 I at 3.73 Å
Bi ×2; neighbours 6 O at 2.08–2.88 Å
Bi ×2; neighbours 4 O at 2.05–2.26 Å, 3 I at 3.73–3.84 Å
I ×2; neighbours 9 Bi at 3.73–3.84 Å
O ×2; neighbours 4 Bi at 2.20–2.55 Å
O ×2; neighbours 4 Bi at 2.15–2.85 Å
O ×2; neighbours 3 Bi at 2.09–2.26 Å
O ×2; neighbours 4 Bi at 2.22–2.89 Å
O ×2; neighbours 4 Bi at 2.08–2.74 Å
O ×2; neighbours 4 Bi at 2.05–2.88 Å
O ×2; neighbours 3 Bi at 2.10–2.31 Å
Volume 241.3 Å³ per formula unit, formation energy -1443 kJ/mol